Polymorphs of LaCl3O7 (calculated, ±7 meV/atom)

a) P1, 224.8 Å³ per formula unit, relative energy 33 meV/atom; a = 6.804 Å, b = 7.737 Å, c = 8.896 Å, α = 79.5 °, β = 88.0 °, γ = 77.6 °
   La: 6 O at 2.28–2.78 Å, 4 Cl at 2.94–3.52 Å
   Cl: 1 to 2 O at 1.57–1.69 Å, 1 to 2 La at 2.94–3.52 Å
   O: 0 to 1 Cl at 1.57–1.69 Å, 0 to 2 La at 2.28–2.78 Å, 0 to 1 O at 1.20 Å
b) P-1, 176.8 Å³ per formula unit, relative energy 0 meV/atom; a = 5.018 Å, b = 7.375 Å, c = 9.582 Å, α = 87.2 °, β = 89.8 °, γ = 86.8 °
   La: 8 O at 2.34–2.70 Å, 6 Cl at 3.46–3.84 Å
   Cl: 2 to 3 O at 1.47–1.58 Å, 1 to 3 La at 3.46–3.84 Å
   O: 1 Cl at 1.47–1.58 Å, 1 to 2 La at 2.34–2.70 Å
c) P-1, 213.9 Å³ per formula unit, relative energy 34 meV/atom; a = 7.227 Å, b = 7.727 Å, c = 8.143 Å, α = 93.4 °, β = 93.6 °, γ = 109.0 °
   La: 7 O at 2.32–2.69 Å, 6 Cl at 3.20–3.85 Å
   Cl: 1 to 2 O at 1.56–1.67 Å, 2 La at 3.20–3.85 Å
   O: 0 to 1 Cl at 1.56–1.67 Å, 0 to 2 La at 2.32–2.69 Å, 0 to 1 O at 1.21 Å